## Relaxed crystal structures (computed, machine-learned potential, ±0.05 eV per atom)

### Mg2Ti3VS8
Space group R-3m (No. 166), 42 atoms in the conventional cell
Cell: a = 7.236 Å, c = 17.912 Å
Mg ×6 at 0.6667 0.3333 0.2091
Ti ×9 at 0.1667 0.3333 0.3333
V ×3 at 0.3333 0.6667 0.1667
S ×6 at 0.6667 0.3333 0.0751
S ×18 at 0.1793 0.3585 0.0796
Volume 270.7 Å³ per formula unit, formation energy -20.56 eV per formula unit

### Dy4Ni13C4
Space group Cmmm (No. 65), 42 atoms in the conventional cell
Cell: a = 11.713 Å, b = 11.947 Å, c = 3.847 Å
Dy ×4 at 0.0000 0.6873 0.5000
Dy ×4 at 0.1514 0.0000 0.5000
Ni ×4 at 0.2500 0.2500 0.5000
Ni ×2 at 0.5000 0.0000 0.0000
Ni ×8 at 0.1076 0.1772 0.0000
Ni ×8 at 0.3175 0.1083 0.0000
Ni ×4 at 0.3762 0.0000 0.5000
C ×4 at 0.0000 0.0568 0.0000
C ×4 at 0.2500 0.2500 0.0000
Volume 269.2 Å³ per formula unit, formation energy -7.21 eV per formula unit